# Relaxed crystal structures (calculated, ±3 kJ/mol per atom)

### VO2F
Space group P1 (No. 1), 24 atoms in the conventional cell
Cell: a = 5.039 Å, b = 5.328 Å, c = 12.377 Å, α = 89.12 °, β = 89.32 °, γ = 61.95 °
V ×1 at 0.7186 0.6101 0.8426; neighbours 4 O at 1.62–2.28 Å, 2 F at 1.95–2.07 Å
V ×1 at 0.7100 0.6160 0.3301; neighbours 4 O at 1.60–2.25 Å, 2 F at 1.86–1.94 Å
V ×1 at 0.0382 0.9393 0.5064; neighbours 4 O at 1.62–2.31 Å, 2 F at 1.92 Å
V ×1 at 0.3937 0.2824 0.6651; neighbours 4 O at 1.61–2.22 Å, 2 F at 1.92 Å
V ×1 at 0.0223 0.9486 0.0055; neighbours 4 O at 1.61–2.21 Å, 2 F at 1.87–1.94 Å
V ×1 at 0.3214 0.2861 0.1646; neighbours 4 O at 1.61–2.24 Å, 2 F at 1.94–2.08 Å
O ×1 at 0.5996 0.2158 0.5542; neighbours 2 V at 1.65–2.08 Å
O ×1 at 0.3624 0.8150 0.4436; neighbours 2 V at 1.64–2.10 Å
O ×1 at 0.1964 0.2130 0.0533; neighbours 2 V at 1.65–2.07 Å
O ×1 at 0.9070 0.3538 0.4087; neighbours 2 V at 1.60–2.31 Å
O ×1 at 0.5853 0.0143 0.7430; neighbours 2 V at 1.61–2.28 Å
O ×1 at 0.2499 0.6911 0.0821; neighbours 2 V at 1.61–2.24 Å
O ×1 at 0.0646 0.6802 0.5829; neighbours 2 V at 1.62–2.22 Å
O ×1 at 0.7394 0.3545 0.9209; neighbours 2 V at 1.62–2.21 Å
O ×1 at 0.3914 0.0186 0.2437; neighbours 2 V at 1.61–2.25 Å
O ×1 at 0.8174 0.8192 0.9464; neighbours 2 V at 1.67–1.93 Å
O ×1 at 0.9260 0.5500 0.2193; neighbours 2 V at 1.67–1.94 Å
O ×1 at 0.0403 0.4748 0.7789; neighbours 2 V at 1.63–2.12 Å
F ×1 at 0.1203 0.1520 0.6130; neighbours 2 V at 1.92 Å
F ×1 at 0.2810 0.8847 0.8873; neighbours 2 V at 1.87–2.07 Å
F ×1 at 0.4487 0.4885 0.2793; neighbours 2 V at 1.86–2.08 Å
F ×1 at 0.5048 0.5505 0.7238; neighbours 2 V at 1.92–1.95 Å
F ×1 at 0.7321 0.1581 0.1173; neighbours 2 V at 1.94 Å
F ×1 at 0.8292 0.8834 0.3881; neighbours 2 V at 1.92–1.94 Å
Volume 48.9 Å³ per formula unit, formation energy -953 kJ/mol

### VOF2
Space group P1 (No. 1), 24 atoms in the conventional cell
Cell: a = 5.104 Å, b = 5.131 Å, c = 13.212 Å, α = 90.40 °, β = 90.33 °, γ = 119.80 °
V ×1 at 0.9693 0.9679 0.5094; neighbours 2 O at 1.60–2.22 Å, 4 F at 1.92–1.94 Å
V ×1 at 0.9969 0.9568 0.0113; neighbours 2 O at 1.61–2.21 Å, 4 F at 1.90–1.93 Å
V ×1 at 0.6883 0.3236 0.1754; neighbours 2 O at 1.62–2.02 Å, 4 F at 1.89–2.04 Å
V ×1 at 0.3263 0.6381 0.3410; neighbours 2 O at 1.60–2.00 Å, 4 F at 1.93–2.07 Å
V ×1 at 0.6600 0.2969 0.6768; neighbours 2 O at 1.60–2.23 Å, 4 F at 1.93 Å
V ×1 at 0.3041 0.6259 0.8447; neighbours 2 O at 1.60–2.23 Å, 4 F at 1.93 Å
O ×1 at 0.9837 0.4048 0.2441; neighbours 2 V at 1.62–2.00 Å
O ×1 at 0.9160 0.6656 0.0788; neighbours 2 V at 1.61–2.02 Å
O ×1 at 0.2543 0.3605 0.4129; neighbours 2 V at 1.60–2.22 Å
O ×1 at 0.5892 0.0173 0.7471; neighbours 2 V at 1.60–2.23 Å
O ×1 at 0.7618 0.6915 0.5809; neighbours 2 V at 1.60–2.23 Å
O ×1 at 0.0995 0.3489 0.9166; neighbours 2 V at 1.60–2.21 Å
F ×1 at 0.5916 0.5942 0.2475; neighbours 2 V at 1.93 Å
F ×1 at 0.9425 0.2803 0.5842; neighbours 2 V at 1.93 Å
F ×1 at 0.6926 0.7550 0.9072; neighbours 2 V at 1.93 Å
F ×1 at 0.7260 0.0629 0.0772; neighbours 2 V at 1.93 Å
F ×1 at 0.6693 0.9484 0.4149; neighbours 2 V at 1.93 Å
F ×1 at 0.9992 0.6066 0.7528; neighbours 2 V at 1.93 Å
F ×1 at 0.3988 0.4181 0.7420; neighbours 2 V at 1.93 Å
F ×1 at 0.3965 0.9867 0.2467; neighbours 2 V at 1.89–2.07 Å
F ×1 at 0.3543 0.0921 0.5741; neighbours 2 V at 1.93 Å
F ×1 at 0.2798 0.9392 0.9192; neighbours 2 V at 1.93 Å
F ×1 at 0.3313 0.2577 0.0867; neighbours 2 V at 1.90–2.04 Å
F ×1 at 0.0687 0.7608 0.4086; neighbours 2 V at 1.92–1.94 Å
Volume 50.0 Å³ per formula unit, formation energy -1105 kJ/mol

### VO2F
Space group P1 (No. 1), 24 atoms in the conventional cell
Cell: a = 5.094 Å, b = 5.226 Å, c = 12.408 Å, α = 88.09 °, β = 89.63 °, γ = 61.42 °
V ×1 at 0.0141 0.9520 0.5021; neighbours 4 O at 1.63–2.00 Å, 2 F at 2.00–2.07 Å
V ×1 at 0.0384 0.9572 0.0061; neighbours 4 O at 1.61–2.16 Å, 2 F at 1.86–1.94 Å
V ×1 at 0.7148 0.6268 0.8286; neighbours 4 O at 1.62–2.20 Å, 2 F at 1.92 Å
V ×1 at 0.3669 0.2873 0.6685; neighbours 4 O at 1.63–2.14 Å, 2 F at 1.86–1.95 Å
V ×1 at 0.6478 0.6948 0.3292; neighbours 4 O at 1.66–1.96 Å, 2 F at 1.99–2.01 Å
V ×1 at 0.3721 0.3377 0.1605; neighbours 4 O at 1.64–1.97 Å, 2 F at 2.02–2.07 Å
O ×1 at 0.3946 0.0242 0.7502; neighbours 2 V at 1.63–2.14 Å
O ×1 at 0.8994 0.3554 0.9133; neighbours 2 V at 1.62–2.14 Å
O ×1 at 0.5384 0.5001 0.2203; neighbours 2 V at 1.65–1.95 Å
O ×1 at 0.5915 0.9686 0.2446; neighbours 2 V at 1.66–1.97 Å
O ×1 at 0.3613 0.8207 0.9495; neighbours 2 V at 1.61–2.20 Å
O ×1 at 0.6938 0.1578 0.6097; neighbours 2 V at 1.64–2.00 Å
O ×1 at 0.9220 0.5490 0.7213; neighbours 2 V at 1.63–2.12 Å
O ×1 at 0.3264 0.8436 0.3941; neighbours 2 V at 1.66–1.95 Å
O ×1 at 0.5786 0.2062 0.0540; neighbours 2 V at 1.64–2.16 Å
O ×1 at 0.8501 0.7860 0.4435; neighbours 2 V at 1.65–1.96 Å
O ×1 at 0.0593 0.6858 0.0856; neighbours 2 V at 1.66–1.96 Å
O ×1 at 0.2303 0.7062 0.5919; neighbours 2 V at 1.63–2.14 Å
F ×1 at 0.4453 0.4923 0.7823; neighbours 2 V at 1.92–1.95 Å
F ×1 at 0.7739 0.3170 0.4128; neighbours 2 V at 2.00 Å
F ×1 at 0.1073 0.1577 0.1139; neighbours 2 V at 1.86–2.07 Å
F ×1 at 0.1728 0.2269 0.5535; neighbours 2 V at 1.86–2.07 Å
F ×1 at 0.0636 0.4563 0.2782; neighbours 2 V at 1.99–2.02 Å
F ×1 at 0.8375 0.8903 0.8863; neighbours 2 V at 1.92–1.94 Å
Volume 48.3 Å³ per formula unit, formation energy -950 kJ/mol

* * *

VO2F
Space group P1 (No. 1), 16 atoms in the conventional cell
Cell: a = 5.041 Å, b = 5.329 Å, c = 8.782 Å, α = 73.10 °, β = 73.51 °, γ = 62.08 °
V ×1 at 0.0055 0.9488 0.9972; neighbours 4 O at 1.60–2.27 Å, 2 F at 1.87–1.93 Å
V ×1 at 0.8109 0.7012 0.7487; neighbours 4 O at 1.61–2.28 Å, 2 F at 1.94–2.06 Å
V ×1 at 0.5276 0.4442 0.5082; neighbours 4 O at 1.61–2.22 Å, 2 F at 1.88–1.93 Å
V ×1 at 0.2571 0.1865 0.2641; neighbours 4 O at 1.62–2.33 Å, 2 F at 1.94–2.04 Å
O ×1 at 0.9080 0.9413 0.8315; neighbours 2 V at 1.68–1.93 Å
O ×1 at 0.8905 0.3502 0.4151; neighbours 2 V at 1.67–1.93 Å
O ×1 at 0.9642 0.3979 0.8667; neighbours 2 V at 1.61–2.27 Å
O ×1 at 0.4434 0.8940 0.3813; neighbours 2 V at 1.62–2.22 Å
O ×1 at 0.5228 0.1472 0.6198; neighbours 2 V at 1.61–2.28 Å
O ×1 at 0.0379 0.6443 0.1103; neighbours 2 V at 1.60–2.33 Å
O ×1 at 0.0685 0.6822 0.5820; neighbours 2 V at 1.65–2.06 Å
O ×1 at 0.1047 0.0866 0.1644; neighbours 2 V at 1.64–2.08 Å
F ×1 at 0.5546 0.5966 0.6751; neighbours 2 V at 1.93 Å
F ×1 at 0.5962 0.1847 0.0895; neighbours 2 V at 1.93–1.94 Å
F ×1 at 0.4185 0.8529 0.9148; neighbours 2 V at 1.87–2.06 Å
F ×1 at 0.3896 0.4414 0.3313; neighbours 2 V at 1.88–2.04 Å
Volume 49.1 Å³ per formula unit, formation energy -955 kJ/mol

---

VOF
Space group Pmn2_1 (No. 31), 18 atoms in the conventional cell
Cell: a = 3.024 Å, b = 4.636 Å, c = 13.874 Å
V ×2 at 0.0000 0.2309 0.0003; neighbours 4 O at 1.97 Å, 2 F at 2.04–2.07 Å
V ×2 at 0.0000 0.3220 0.3331; neighbours 3 O at 1.84–1.94 Å, 3 F at 2.08–2.11 Å
V ×2 at 0.0000 0.2317 0.6669; neighbours 2 O at 1.89 Å, 4 F at 2.01 Å
O ×2 at 0.5000 0.4834 0.2646; neighbours 3 V at 1.89–1.94 Å
O ×2 at 0.5000 0.4249 0.9356; neighbours 3 V at 1.84–1.98 Å
O ×2 at 0.0000 0.9547 0.5673; neighbours 3 V at 1.89–1.97 Å
F ×2 at 0.5000 0.4425 0.6019; neighbours 3 V at 2.01–2.07 Å
F ×2 at 0.0000 0.9750 0.2349; neighbours 3 V at 2.02–2.11 Å
F ×2 at 0.0000 0.9213 0.8954; neighbours 3 V at 2.04–2.08 Å
Volume 32.4 Å³ per formula unit, formation energy -807 kJ/mol

---

VO2F
Space group Cm (No. 8), 8 atoms in the conventional cell
Cell: a = 9.646 Å, b = 3.107 Å, c = 4.404 Å, β = 116.75 °
V ×2 at 0.4823 0.5000 0.0138; neighbours 3 O at 1.58–1.78 Å, 1 F at 1.74 Å
O ×2 at 0.4902 0.5000 0.3805; neighbours 1 V at 1.58 Å
O ×2 at 0.3983 0.0000 0.8224; neighbours 2 V at 1.78 Å
F ×2 at 0.1759 0.0000 0.0946; neighbours 1 V at 1.74 Å
Volume 58.9 Å³ per formula unit, formation energy -915 kJ/mol

---

VOF3
Space group Aem2 (No. 39), 20 atoms in the conventional cell
Cell: a = 7.478 Å, b = 7.911 Å, c = 5.143 Å
V ×4 at 0.7312 0.2500 0.6526; neighbours 1 O at 1.56 Å, 4 F at 1.73–2.58 Å
O ×4 at 0.0908 0.2500 0.9934; neighbours 1 V at 1.56 Å
F ×4 at 0.4388 0.2500 0.9198; neighbours 2 V at 1.75–2.58 Å
F ×8 at 0.7415 0.5697 0.3424; neighbours 1 V at 1.73 Å
Volume 76.1 Å³ per formula unit, formation energy -1269 kJ/mol

---

V2OF5
Space group C2 (No. 5), 32 atoms in the conventional cell
Cell: a = 8.807 Å, b = 5.099 Å, c = 9.343 Å, β = 108.68 °
V ×4 at 0.6114 0.6439 0.8681; neighbours 1 O at 1.62 Å, 5 F at 1.91–2.02 Å
V ×4 at 0.3766 0.1266 0.6277; neighbours 5 F at 1.90–1.97 Å, 1 O at 1.99 Å
O ×4 at 0.4662 0.8179 0.7578; neighbours 2 V at 1.62–1.99 Å
F ×4 at 0.3013 0.4395 0.5004; neighbours 2 V at 1.90–1.97 Å
F ×2 at 0.0000 0.0111 0.0000; neighbours 2 V at 1.93 Å
F ×4 at 0.2420 0.7298 0.2443; neighbours 2 V at 1.90–1.96 Å
F ×4 at 0.0558 0.8216 0.7494; neighbours 2 V at 1.90–1.95 Å
F ×4 at 0.2058 0.4144 0.0101; neighbours 2 V at 1.91–2.02 Å
F ×2 at 0.0000 0.5260 0.5000; neighbours 2 V at 1.92 Å
Volume 99.4 Å³ per formula unit, formation energy -2327 kJ/mol

---

V4O7F5
Space group P1 (No. 1), 16 atoms in the conventional cell
Cell: a = 5.086 Å, b = 5.207 Å, c = 8.902 Å, α = 91.32 °, β = 106.44 °, γ = 118.09 °
V ×1 at 0.5468 0.2928 0.7495; neighbours 4 O at 1.61–2.22 Å, 2 F at 1.89–2.02 Å
V ×1 at 0.0243 0.5234 0.5289; neighbours 4 O at 1.61–2.02 Å, 2 F at 2.01–2.11 Å
V ×1 at 0.5006 0.7520 0.2710; neighbours 3 O at 1.62–2.02 Å, 3 F at 1.88–2.05 Å
V ×1 at 0.0401 0.0426 0.0299; neighbours 3 O at 1.63–2.27 Å, 3 F at 1.88–2.05 Å
O ×1 at 0.2516 0.4240 0.6595; neighbours 2 V at 1.67–1.92 Å
O ×1 at 0.8170 0.5978 0.8685; neighbours 2 V at 1.61–2.27 Å
O ×1 at 0.3274 0.6680 0.4045; neighbours 2 V at 1.62–2.02 Å
O ×1 at 0.6546 0.3097 0.5857; neighbours 2 V at 1.69–1.90 Å
O ×1 at 0.1620 0.3803 0.1121; neighbours 2 V at 1.63–2.02 Å
O ×1 at 0.2606 0.9436 0.1577; neighbours 2 V at 1.63–2.00 Å
O ×1 at 0.1423 0.8536 0.6144; neighbours 2 V at 1.61–2.22 Å
F ×1 at 0.8539 0.1261 0.3733; neighbours 2 V at 1.88–2.11 Å
F ×1 at 0.2861 0.1453 0.8947; neighbours 2 V at 1.88–2.02 Å
F ×1 at 0.7119 0.0492 0.8354; neighbours 2 V at 1.89–2.05 Å
F ×1 at 0.7470 0.5601 0.3295; neighbours 2 V at 1.92–2.01 Å
F ×1 at 0.6738 0.8315 0.0854; neighbours 2 V at 1.88–2.05 Å
Volume 196.0 Å³ per formula unit, formation energy -3972 kJ/mol

---

V2O3F
Space group Cmcm (No. 63), 48 atoms in the conventional cell
Cell: a = 6.284 Å, b = 6.711 Å, c = 11.813 Å
V ×4 at 0.0000 0.0000 0.0000; neighbours 4 O at 1.92–1.99 Å, 2 F at 2.00 Å
V ×4 at 0.5000 0.5004 0.2500; neighbours 4 O at 1.92–1.98 Å, 2 F at 2.01 Å
V ×8 at 0.5000 0.9558 0.1249; neighbours 5 O at 1.73–1.94 Å, 1 F at 2.29 Å
O ×8 at 0.5000 0.3027 0.8744; neighbours 3 V at 1.73–1.99 Å
O ×8 at 0.3057 0.0000 0.0000; neighbours 3 V at 1.92–1.94 Å
O ×8 at 0.3055 0.9985 0.2500; neighbours 3 V at 1.92–1.94 Å
F ×8 at 0.5000 0.2974 0.1244; neighbours 3 V at 2.00–2.29 Å
Volume 62.3 Å³ per formula unit, formation energy -1545 kJ/mol

---

V4O5F7
Space group P1 (No. 1), 16 atoms in the conventional cell
Cell: a = 5.092 Å, b = 5.258 Å, c = 8.862 Å, α = 106.55 °, β = 90.11 °, γ = 118.63 °
V ×1 at 0.2262 0.4739 0.7643; neighbours 3 O at 1.62–2.17 Å, 3 F at 1.91 Å
V ×1 at 0.4958 0.9624 0.5090; neighbours 3 O at 1.61–2.22 Å, 3 F at 1.91–1.95 Å
V ×1 at 0.7044 0.4914 0.2640; neighbours 2 O at 1.61–1.67 Å, 4 F at 1.88–2.09 Å
V ×1 at 0.9578 0.9762 0.0001; neighbours 2 O at 1.63–2.01 Å, 4 F at 1.88–2.07 Å
O ×1 at 0.0560 0.2685 0.8758; neighbours 2 V at 1.62–2.01 Å
O ×1 at 0.4622 0.7537 0.6178; neighbours 2 V at 1.61–2.17 Å
O ×1 at 0.6012 0.7709 0.9200; neighbours 2 V at 1.63–1.97 Å
O ×1 at 0.5880 0.7464 0.3221; neighbours 2 V at 1.67–1.92 Å
O ×1 at 0.5522 0.2754 0.3727; neighbours 2 V at 1.61–2.22 Å
F ×1 at 0.0806 0.7639 0.4138; neighbours 2 V at 1.91–1.94 Å
F ×1 at 0.0854 0.7608 0.8251; neighbours 2 V at 1.91–1.95 Å
F ×1 at 0.4363 0.2652 0.6681; neighbours 2 V at 1.92–1.95 Å
F ×1 at 0.4216 0.2373 0.0747; neighbours 2 V at 1.88–2.07 Å
F ×1 at 0.9689 0.7376 0.1207; neighbours 2 V at 1.88–2.09 Å
F ×1 at 0.9367 0.2643 0.1777; neighbours 2 V at 1.89–2.06 Å
F ×1 at 0.9265 0.2523 0.5740; neighbours 2 V at 1.92–1.94 Å
Volume 196.9 Å³ per formula unit, formation energy -4265 kJ/mol

* * *

# Mixtures of solids and their lowest-energy products at 0 K

VF5 + CF4: no products of lower energy found
PtI4 + SmI3: no products of lower energy found